Crystal structures (calculated, ±0.03 eV/atom)

### FeOF
Space group Pm (No. 6), 36 atoms in the conventional cell
Cell: a = 9.234 Å, b = 3.031 Å, c = 13.843 Å, β = 90.11 °
Fe ×1 at 0.9872 0.0000 0.0047; neighbours 4 O at 1.91–1.95 Å, 2 F at 2.13 Å
Fe ×1 at 0.9966 0.0000 0.6663; neighbours 6 F at 1.92–2.00 Å
Fe ×1 at 0.9848 0.0000 0.3377; neighbours 3 O at 1.87–1.92 Å, 3 F at 2.08 Å
Fe ×1 at 0.7480 0.5000 0.8567; neighbours 3 O at 1.82–1.89 Å, 3 F at 2.16–2.27 Å
Fe ×1 at 0.7402 0.5000 0.4815; neighbours 3 O at 1.88 Å, 3 F at 2.07–2.17 Å
Fe ×1 at 0.7741 0.5000 0.1689; neighbours 3 O at 1.86–1.91 Å, 3 F at 2.06–2.10 Å
Fe ×1 at 0.4844 0.0000 0.6721; neighbours 3 O at 1.89–1.91 Å, 3 F at 2.04–2.13 Å
Fe ×1 at 0.4932 0.0000 0.0018; neighbours 5 O at 1.95–1.98 Å, 1 F at 2.09 Å
Fe ×1 at 0.4920 0.0000 0.3378; neighbours 3 O at 1.90–1.92 Å, 3 F at 2.01–2.07 Å
Fe ×1 at 0.2748 0.5000 0.8410; neighbours 3 O at 1.84–1.91 Å, 3 F at 2.02–2.21 Å
Fe ×1 at 0.2787 0.5000 0.4995; neighbours 3 O at 1.86–1.89 Å, 3 F at 2.09–2.19 Å
Fe ×1 at 0.2432 0.5000 0.1465; neighbours 3 O at 1.84–1.89 Å, 3 F at 2.13–2.16 Å
O ×1 at 0.9083 0.5000 0.4053; neighbours 3 Fe at 1.88–1.92 Å
O ×1 at 0.8965 0.5000 0.0620; neighbours 3 Fe at 1.86–1.91 Å
O ×1 at 0.8563 0.0000 0.8937; neighbours 3 Fe at 1.89–1.95 Å
O ×1 at 0.8516 0.0000 0.2354; neighbours 3 Fe at 1.87–1.91 Å
O ×1 at 0.6482 0.0000 0.4300; neighbours 3 Fe at 1.88–1.92 Å
O ×1 at 0.5958 0.5000 0.9399; neighbours 3 Fe at 1.82–1.98 Å
O ×1 at 0.4022 0.5000 0.7326; neighbours 3 Fe at 1.89–1.91 Å
O ×1 at 0.4057 0.5000 0.0692; neighbours 3 Fe at 1.84–1.96 Å
O ×1 at 0.3990 0.5000 0.3923; neighbours 3 Fe at 1.86–1.90 Å
O ×1 at 0.3446 0.0000 0.9011; neighbours 3 Fe at 1.84–1.95 Å
O ×1 at 0.3517 0.0000 0.5656; neighbours 3 Fe at 1.89–1.91 Å
O ×1 at 0.1454 0.0000 0.0969; neighbours 3 Fe at 1.89–1.94 Å
F ×1 at 0.8981 0.5000 0.7274; neighbours 3 Fe at 1.96–2.27 Å
F ×1 at 0.8460 0.0000 0.5684; neighbours 3 Fe at 1.94–2.17 Å
F ×1 at 0.6566 0.0000 0.7641; neighbours 3 Fe at 2.04–2.16 Å
F ×1 at 0.6539 0.0000 0.1080; neighbours 3 Fe at 2.06–2.09 Å
F ×1 at 0.6064 0.5000 0.6014; neighbours 3 Fe at 2.07–2.13 Å
F ×1 at 0.5951 0.5000 0.2624; neighbours 3 Fe at 2.07–2.10 Å
F ×1 at 0.3444 0.0000 0.2311; neighbours 3 Fe at 2.01–2.13 Å
F ×1 at 0.1463 0.0000 0.7627; neighbours 3 Fe at 1.92–2.21 Å
F ×1 at 0.1529 0.0000 0.4383; neighbours 3 Fe at 2.08 Å
F ×1 at 0.0976 0.5000 0.9263; neighbours 3 Fe at 2.02–2.13 Å
F ×1 at 0.0944 0.5000 0.5986; neighbours 3 Fe at 2.00–2.19 Å
F ×1 at 0.1056 0.5000 0.2727; neighbours 3 Fe at 2.09–2.16 Å
Volume 32.3 Å³ per formula unit, formation energy -2.070 eV/atom

---

### Fe5O8F2
Space group P1 (No. 1), 30 atoms in the conventional cell
Cell: a = 4.553 Å, b = 4.553 Å, c = 14.566 Å, α = 89.26 °, β = 89.26 °, γ = 87.93 °
Fe ×1 at 0.9935 0.9950 0.0027; neighbours 4 O at 1.90–1.95 Å, 2 F at 1.98–2.02 Å
Fe ×1 at 0.0046 0.0109 0.2057; neighbours 5 O at 1.81–1.93 Å, 1 F at 2.07 Å
Fe ×1 at 0.0215 0.9757 0.3999; neighbours 5 O at 1.81–1.88 Å, 1 F at 2.02 Å
Fe ×1 at 0.9880 0.9942 0.5941; neighbours 5 O at 1.81–1.93 Å, 1 F at 2.08 Å
Fe ×1 at 0.9867 0.9881 0.7968; neighbours 4 O at 1.88–1.95 Å, 2 F at 2.01–2.08 Å
Fe ×1 at 0.4723 0.4736 0.0992; neighbours 5 O at 1.83–1.94 Å, 1 F at 2.09 Å
Fe ×1 at 0.4897 0.5051 0.5048; neighbours 5 O at 1.89–2.07 Å, 1 F at 2.03 Å
Fe ×1 at 0.4929 0.5084 0.2952; neighbours 5 O at 1.89–2.07 Å, 1 F at 2.02 Å
Fe ×1 at 0.5201 0.5214 0.7009; neighbours 5 O at 1.83–1.94 Å, 1 F at 2.07 Å
Fe ×1 at 0.5251 0.5272 0.9003; neighbours 5 O at 1.90–1.97 Å, 1 F at 2.11 Å
O ×1 at 0.8177 0.8124 0.3029; neighbours 3 Fe at 1.88–2.07 Å
O ×1 at 0.8103 0.8025 0.4931; neighbours 3 Fe at 1.84–2.03 Å
O ×1 at 0.8146 0.8190 0.6920; neighbours 3 Fe at 1.81–1.94 Å
O ×1 at 0.8145 0.8165 0.9015; neighbours 3 Fe at 1.88–1.90 Å
O ×1 at 0.2990 0.6872 0.0053; neighbours 3 Fe at 1.84–1.97 Å
O ×1 at 0.2909 0.6886 0.1956; neighbours 3 Fe at 1.89–1.93 Å
O ×1 at 0.3077 0.6901 0.3999; neighbours 3 Fe at 1.81–1.92 Å
O ×1 at 0.3069 0.7047 0.6043; neighbours 3 Fe at 1.89–1.93 Å
O ×1 at 0.3174 0.7051 0.7949; neighbours 3 Fe at 1.83–1.96 Å
O ×1 at 0.6853 0.3007 0.0054; neighbours 3 Fe at 1.83–1.97 Å
O ×1 at 0.6846 0.2959 0.1970; neighbours 3 Fe at 1.89–1.92 Å
O ×1 at 0.6999 0.3112 0.6029; neighbours 3 Fe at 1.89–1.92 Å
O ×1 at 0.7035 0.3195 0.7948; neighbours 3 Fe at 1.83–1.97 Å
O ×1 at 0.1756 0.1797 0.1062; neighbours 3 Fe at 1.81–1.95 Å
O ×1 at 0.1856 0.1801 0.4969; neighbours 3 Fe at 1.88–2.07 Å
O ×1 at 0.1952 0.1873 0.3066; neighbours 3 Fe at 1.84–2.03 Å
F ×1 at 0.7889 0.7925 0.1044; neighbours 3 Fe at 1.98–2.09 Å
F ×1 at 0.7017 0.2962 0.3999; neighbours 3 Fe at 2.02 Å
F ×1 at 0.2032 0.2050 0.8991; neighbours 3 Fe at 2.02–2.11 Å
F ×1 at 0.2032 0.2064 0.6976; neighbours 3 Fe at 2.01–2.08 Å
Volume 150.9 Å³ per formula unit, formation energy -1.565 eV/atom